# Crystal structures (computed, machine-learned potential, ±0.7 kcal/mol per atom)

Li4Co2MnO7
Space group Cm (No. 8), 56 atoms in the conventional cell
Cell: a = 4.950 Å, b = 2.800 Å, c = 33.558 Å, β = 93.81 °
Li ×2 at 0.8441 0.5000 0.0714; neighbours 6 O at 1.97–2.27 Å
Li ×2 at 0.0861 0.0000 0.2182; neighbours 6 O at 2.01–2.25 Å
Li ×2 at 0.8067 0.0000 0.3592; neighbours 6 O at 2.04–2.13 Å
Li ×2 at 0.9809 0.5000 0.5060; neighbours 6 O at 2.06–2.12 Å
Li ×2 at 0.2046 0.0000 0.6439; neighbours 6 O at 2.07–2.12 Å
Li ×2 at 0.9298 0.0000 0.7818; neighbours 6 O at 2.07–2.12 Å
Li ×2 at 0.1524 0.5000 0.9197; neighbours 6 O at 2.07–2.12 Å
Li ×2 at 0.7140 0.0000 0.1437; neighbours 6 O at 2.10 Å
Mn ×2 at 0.4941 0.5000 0.9926; neighbours 6 O at 1.90–2.13 Å, 2 Mn at 2.80 Å
Mn ×2 at 0.1451 0.0000 0.4332; neighbours 6 O at 1.91–2.17 Å, 2 Mn at 2.80 Å
Co ×2 at 0.9447 0.5000 0.2914; neighbours 6 O at 1.90–1.94 Å
Co ×2 at 0.8413 0.0000 0.5751; neighbours 6 O at 1.92 Å
Co ×2 at 0.0671 0.5000 0.7130; neighbours 6 O at 1.92 Å
Co ×2 at 0.2920 0.0000 0.8509; neighbours 6 O at 1.92 Å
O ×2 at 0.6496 0.0000 0.0247; neighbours 3 Mn at 1.90–2.08 Å, 3 Li at 2.25–2.27 Å
O ×2 at 0.8997 0.5000 0.1831; neighbours 6 Li at 2.01–2.11 Å
O ×2 at 0.1266 0.0000 0.3221; neighbours 3 Co at 1.92 Å, 3 Li at 2.04–2.08 Å
O ×2 at 0.7888 0.0000 0.4676; neighbours 3 Mn at 1.92–2.17 Å, 3 Li at 2.06–2.09 Å
O ×2 at 0.0230 0.5000 0.6053; neighbours 3 Co at 1.92 Å, 3 Li at 2.07–2.11 Å
O ×2 at 0.2488 0.0000 0.7432; neighbours 3 Co at 1.92 Å, 3 Li at 2.07–2.11 Å
O ×2 at 0.9737 0.0000 0.8811; neighbours 3 Co at 1.92 Å, 3 Li at 2.07–2.12 Å
O ×2 at 0.0281 0.0000 0.1041; neighbours 6 Li at 1.97–2.11 Å
O ×2 at 0.7632 0.0000 0.2621; neighbours 3 Co at 1.90 Å, 3 Li at 2.17–2.25 Å
O ×2 at 0.0003 0.5000 0.3994; neighbours 3 Mn at 1.91–2.16 Å, 3 Li at 2.10–2.13 Å
O ×2 at 0.1595 0.0000 0.5450; neighbours 3 Co at 1.92 Å, 3 Li at 2.07–2.12 Å
O ×2 at 0.8854 0.0000 0.6829; neighbours 3 Co at 1.92 Å, 3 Li at 2.08–2.12 Å
O ×2 at 0.1103 0.5000 0.8208; neighbours 3 Co at 1.92 Å, 3 Li at 2.08–2.12 Å
O ×2 at 0.3413 0.0000 0.9585; neighbours 3 Mn at 1.93–2.13 Å, 3 Li at 2.08 Å
Volume 116.0 Å³ per formula unit, formation energy -576 kcal/mol

---

Tl
Space group P6_3/mmc (No. 194), 4 atoms in the conventional cell
Cell: a = 3.390 Å, c = 11.082 Å
Tl ×2 at 0.0000 0.0000 0.0000; neighbours 12 Tl at 3.39 Å
Tl ×2 at 0.3333 0.6667 0.2500; neighbours 12 Tl at 3.39 Å
Volume 27.6 Å³ per formula unit, formation energy 0 kcal/mol

---

MnP4O12
Space group C2/c (No. 15), 68 atoms in the conventional cell
Cell: a = 9.211 Å, b = 13.160 Å, c = 7.263 Å, β = 112.79 °
Mn ×4 at 0.5000 0.3648 0.2500; neighbours 6 O at 1.83–1.90 Å
P ×8 at 0.5482 0.1613 0.0882; neighbours 4 O at 1.44–1.61 Å
P ×8 at 0.8625 0.9203 0.8014; neighbours 4 O at 1.50–1.59 Å
O ×4 at 0.5000 0.1040 0.2500; neighbours 2 P at 1.60 Å
O ×4 at 0.5000 0.3721 0.7500; neighbours 2 P at 1.59 Å
O ×8 at 0.6100 0.7332 0.6806; neighbours 1 P at 1.55 Å, 1 Mn at 1.83 Å
O ×8 at 0.8528 0.8689 0.9808; neighbours 1 P at 1.50 Å, 1 Mn at 1.90 Å
O ×8 at 0.7109 0.8947 0.6160; neighbours 2 P at 1.56–1.61 Å
O ×8 at 0.8829 0.9667 0.3186; neighbours 1 P at 1.50 Å, 1 Mn at 1.90 Å
O ×8 at 0.4315 0.8481 0.3880; neighbours 1 P at 1.44 Å
Volume 202.9 Å³ per formula unit, formation energy -868 kcal/mol